Crystal structures (computed, ±6 kJ/mol per atom)

### Th3U
Space group Pm-3m (No. 221), 4 atoms in the conventional cell
Cell: a = 4.959 Å
Th ×3; neighbours 14 Th at 3.51–4.96 Å, 4 U at 3.51 Å
U ×1; neighbours 12 Th at 3.51 Å
Volume 122.0 Å³ per formula unit, formation energy 73 kJ/mol
Same arrangement of atoms: LiSm3, DyTh3, La3Hf, Lu3Hg

### Th3V
Space group P6_3/mmc (No. 194), 8 atoms in the conventional cell
Cell: a = 6.829 Å, c = 5.576 Å
Th ×6; neighbours 14 Th at 3.24–5.00 Å, 4 V at 3.36–3.42 Å
V ×2; neighbours 12 Th at 3.36–3.42 Å
Volume 112.6 Å³ per formula unit, formation energy 133 kJ/mol
Same arrangement of atoms: Ce3Ga

### YTh
Space group R-3m (No. 166), 6 atoms in the conventional cell
Cell: a = 3.573 Å, c = 17.343 Å
Y ×3; neighbours 6 Th at 3.55 Å, 6 Y at 3.57 Å
Th ×3; neighbours 6 Y at 3.55 Å, 6 Th at 3.57 Å
Volume 63.9 Å³ per formula unit, formation energy 2 kJ/mol
Same arrangement of atoms: IrNi, RhPd, VNi, NiCu

### YbTh3
Space group Pm-3m (No. 221), 4 atoms in the conventional cell
Cell: a = 5.041 Å
Yb ×1; neighbours 12 Th at 3.56 Å
Th ×3; neighbours 14 Th at 3.56–5.04 Å, 4 Yb at 3.56 Å
Volume 128.1 Å³ per formula unit, formation energy 29 kJ/mol
Same arrangement of atoms: Pm3Tl, Dy3Ga, Pr3Ti, Pr3Hf

### ThZn4
Space group I4/mmm (No. 139), 10 atoms in the conventional cell
Cell: a = 4.247 Å, c = 10.311 Å
Th ×2; neighbours 18 Zn at 3.24–3.94 Å, 4 Th at 4.25 Å
Zn ×4; neighbours 5 Zn at 2.43–2.52 Å, 5 Th at 3.24–3.94 Å
Zn ×4; neighbours 8 Zn at 2.52–3.00 Å, 4 Th at 3.34 Å
Volume 93.0 Å³ per formula unit, formation energy -152 kJ/mol

### Th2Zn17
Space group R-3m (No. 166), 57 atoms in the conventional cell
Cell: a = 9.005 Å, c = 13.177 Å
Th ×6; neighbours 19 Zn at 3.14–3.44 Å, 1 Th at 4.29 Å
Zn ×9; neighbours 10 Zn at 2.58–2.75 Å, 2 Th at 3.44 Å
Zn ×18; neighbours 10 Zn at 2.58–2.94 Å, 2 Th at 3.20 Å
Zn ×18; neighbours 9 Zn at 2.57–2.87 Å, 3 Th at 3.21–3.44 Å
Zn ×6; neighbours 13 Zn at 2.61–2.94 Å, 1 Th at 3.14 Å
Volume 308.5 Å³ per formula unit, formation energy -456 kJ/mol
Same arrangement of atoms: Gd2Zn17, Tb2Zn17, Ho2Zn17, Pr2Zn17